# Crystal structure (calculated, machine-learned potential, ±3 kJ/mol per atom)

### CAsClO2F3
Space group P2_1/c (No. 14), 32 atoms in the conventional cell
Cell: a = 5.041 Å, b = 9.333 Å, c = 11.826 Å, β = 114.57 °
As ×4 at 0.0254 0.6324 0.9604; neighbours 3 O at 1.71–1.86 Å, 1 C at 2.02 Å, 1 Cl at 2.22 Å, 1 As at 2.69 Å
C ×4 at 0.9796 0.6228 0.7830; neighbours 3 F at 1.32 Å, 1 As at 2.02 Å
Cl ×4 at 0.8047 0.8424 0.9442; neighbours 1 As at 2.22 Å
O ×4 at 0.3013 0.7341 0.0645; neighbours 1 As at 1.71 Å
O ×4 at 0.2275 0.4603 0.0032; neighbours 2 As at 1.74–1.86 Å
F ×4 at 0.2209 0.5712 0.7806; neighbours 1 C at 1.32 Å
F ×4 at 0.7595 0.5350 0.7220; neighbours 1 C at 1.33 Å
F ×4 at 0.9256 0.7501 0.7304; neighbours 1 C at 1.32 Å
Volume 126.5 Å³ per formula unit, formation energy -825 kJ/mol